# Polymorphs of Na3ScCl6 (calculated, from a machine-learned potential, ±7 meV/atom)

a) P2_1/c, 230.3 Å³ per formula unit, energy above the lowest 0 meV/atom; a = 6.620 Å, b = 7.091 Å, c = 11.781 Å, β = 123.6 °
   Na (0.213, 0.917, 0.744): 7 Cl at 2.78–3.41 Å
   Na (0.000, 0.000, 0.000): 6 Cl at 2.69–2.80 Å
   Sc (0.500, 0.500, 0.000): 6 Cl at 2.47–2.49 Å
   Cl (0.403, 0.556, 0.766): 1 Sc at 2.49 Å, 3 Na at 2.78–2.80 Å
   Cl (0.741, 0.796, 0.076): 1 Sc at 2.49 Å, 3 Na at 2.74–3.02 Å
   Cl (0.132, 0.678, 0.937): 1 Sc at 2.47 Å, 4 Na at 2.69–3.41 Å
b) Fm-3m, 262.1 Å³ per formula unit, energy above the lowest 134 meV/atom; a = 10.159 Å
   Na (0.750, 0.750, 0.250): no near neighbours
   Na (0.500, 0.000, 0.500): 6 Cl at 2.63 Å
   Sc (0.000, 0.500, 0.000): 6 Cl at 2.45 Å
   Cl (0.741, 0.000, 0.000): 1 Sc at 2.45 Å, 1 Na at 2.63 Å

* * *

# M2CuScCl6, M = Na, K, Rb and Cs, space group Fm-3m (No. 225) (±3 kJ/mol per atom)

compound    a (Å)   formation energy (kJ/mol)
Na2CuScCl6  9.873   -1785
K2CuScCl6   9.931   -1969
Rb2CuScCl6  9.995   -2010
Cs2CuScCl6  10.118  -2052

* * *

# Reaction energies between solids at 0 K

ScCl3 + LaN -> ScN + LaCl3
Formation energies (kcal/mol): ScCl3 -227.3; LaN -65.1; ScN -98.5; LaCl3 -257.1.
ΔE = 1×(-98.5) + 1×(-257.1) − 1×(-227.3) − 1×(-65.1) ≈ -63 ± 5 kcal/mol

4 NdI3 + 3 ZrS2 -> 2 Nd2S3 + 3 ZrI4
Formation energies (kcal/mol): NdI3 -141.9; ZrS2 -120.6; Nd2S3 -279.2; ZrI4 -119.1.
ΔE = 2×(-279.2) + 3×(-119.1) − 4×(-141.9) − 3×(-120.6) ≈ 14 ± 13 kcal/mol

2 K2S + HfO2 -> 2 K2O + HfS2
Formation energies (kcal/mol): K2S -87; HfO2 -268; K2O -84; HfS2 -123.
ΔE = 2×(-84) + 1×(-123) − 2×(-87) − 1×(-268) = 151 ± 5 kcal/mol

CaO + CdF2 -> CaF2 + CdO
Formation energies (kcal/mol): CaO -151.8; CdF2 -168.6; CaF2 -294.6; CdO -61.4.
ΔE = 1×(-294.6) + 1×(-61.4) − 1×(-151.8) − 1×(-168.6) ≈ -36 ± 1.9 kcal/mol